# Pd2N polymorphs (computed, from a machine-learned potential, ±7 meV/atom)

1) Pnnm, 37.2 Å³ per formula unit, relative energy 78 meV/atom
   Pd: 3 N at 2.01–2.18 Å
   N: 6 Pd at 2.01–2.18 Å

2) P4/mmm, 52.0 Å³ per formula unit, relative energy 0 meV/atom
   Pd: 6 Pd at 2.53–2.61 Å
   Pd: 5 Pd at 2.53–2.61 Å
   N: 1 N at 1.10 Å

* * *

# Pd2PbBi polymorphs (±3 kJ/mol)

1) Cmc2_1, 80.5 Å³ per formula unit, energy above the lowest 0.1 kJ/mol; a = 8.589 Å, b = 7.123 Å, c = 10.525 Å
   Bi (0.224, 0.378, 0.711): 7 Pd at 2.83–3.00 Å, 3 Pb at 3.47–3.54 Å, 2 Bi at 3.59 Å
   Pd (0.245, 0.377, 0.437): 2 Pd at 2.81–2.84 Å, 4 Pb at 2.85–2.87 Å, 3 Bi at 2.89–3.00 Å
   Pd (0.000, 0.085, 0.767): 3 Pb at 2.83–3.10 Å, 3 Pd at 2.84–2.93 Å, 4 Bi at 2.85–2.90 Å
   Pd (0.000, 0.327, 0.262): 3 Pd at 2.81–2.93 Å, 4 Bi at 2.83–2.90 Å, 3 Pb at 2.86–3.27 Å
   Pb (0.000, 0.880, 0.999): 7 Pd at 2.83–2.90 Å, 1 Pb at 3.45 Å, 2 Bi at 3.47 Å
   Pb (0.000, 0.635, 0.492): 7 Pd at 2.85–3.27 Å, 1 Pb at 3.45 Å, 4 Bi at 3.52–3.54 Å

2) Cm, 80.5 Å³ per formula unit, energy above the lowest 0.0 kJ/mol; a = 7.129 Å, b = 8.576 Å, c = 5.544 Å, β = 108.2 °
   Bi (0.280, 0.777, 0.578): 7 Pd at 2.83–3.02 Å, 3 Pb at 3.48–3.55 Å, 2 Bi at 3.59 Å
   Pd (0.961, 0.000, 0.466): 3 Pb at 2.84–3.11 Å, 3 Pd at 2.85–2.93 Å, 4 Bi at 2.86–2.89 Å
   Pd (0.552, 0.000, 0.476): 3 Pb at 2.80–3.31 Å, 3 Pd at 2.81–2.93 Å, 4 Bi at 2.83–2.90 Å
   Pd (0.413, 0.244, 0.126): 2 Pd at 2.81–2.85 Å, 4 Pb at 2.85–2.87 Å, 3 Bi at 2.90–3.02 Å
   Pb (0.127, 0.000, 0.010): 7 Pd at 2.85–3.31 Å, 1 Pb at 3.45 Å, 4 Bi at 3.50–3.55 Å
   Pb (0.642, 0.000, 0.005): 7 Pd at 2.80–2.87 Å, 1 Pb at 3.45 Å, 2 Bi at 3.48 Å

* * *

# Pd2ZnIn polymorphs (±7 meV/atom)

1) Fm-3m, 61.2 Å³ per formula unit, energy above the lowest 0 meV/atom; a = 6.254 Å
   Zn (0.500, 0.000, 0.000): 8 Pd at 2.71 Å, 6 In at 3.13 Å
   In (0.000, 0.000, 0.000): 8 Pd at 2.71 Å, 6 Zn at 3.13 Å
   Pd (0.250, 0.250, 0.750): 4 In at 2.71 Å, 4 Zn at 2.71 Å, 6 Pd at 3.13 Å

2) P4/mmm, 61.3 Å³ per formula unit, energy above the lowest 13 meV/atom; a = 4.362 Å, c = 3.223 Å
   Zn (0.000, 0.000, 0.500): 8 Pd at 2.71 Å, 4 In at 3.08 Å
   In (0.500, 0.500, 0.500): 8 Pd at 2.71 Å, 4 Zn at 3.08 Å, 2 In at 3.22 Å
   Pd (0.500, 0.000, 0.000): 4 In at 2.71 Å, 4 Zn at 2.71 Å, 6 Pd at 3.08–3.22 Å

* * *

# Pd3Bi polymorphs (±3 kJ/mol)

1) Pmma, 66.0 Å³ per formula unit, relative energy 0.0 kJ/mol
   Bi: 12 Pd at 2.81–2.92 Å
   Bi: 12 Pd at 2.84–2.92 Å
   Pd: 4 Bi at 2.81–2.89 Å, 8 Pd at 2.81–2.89 Å
   Pd: 8 Pd at 2.84 Å, 4 Bi at 2.88–2.92 Å
   Pd: 8 Pd at 2.81–2.89 Å, 4 Bi at 2.88–2.92 Å
   Pd: 4 Bi at 2.83–2.85 Å, 8 Pd at 2.83–2.89 Å
2) Fm-3m, 66.2 Å³ per formula unit, relative energy 9.6 kJ/mol
   Bi: 14 Pd at 2.78–3.21 Å
   Pd: 4 Bi at 2.78 Å, 10 Pd at 2.78–3.21 Å
   Pd: 8 Pd at 2.78 Å, 6 Bi at 3.21 Å